Relaxed crystal structure (computed, ±5 kJ/mol per atom)

Mg7Nd4Ge6
Space group C2/m (No. 12), 34 atoms in the conventional cell
Cell: a = 16.509 Å, b = 4.388 Å, c = 12.421 Å, β = 122.18 °
Nd ×4 at 0.2669 0.0000 0.3873
Nd ×4 at 0.3704 0.0000 0.1613
Mg ×4 at 0.5395 0.5000 0.1383
Mg ×4 at 0.5622 0.5000 0.3958
Mg ×4 at 0.1895 0.5000 0.1537
Mg ×2 at 0.5000 0.0000 0.5000
Ge ×4 at 0.6206 0.5000 0.6521
Ge ×4 at 0.1496 0.0000 0.0234
Ge ×4 at 0.6096 0.0000 0.3126
Volume 380.8 Å³ per formula unit, formation energy -1050 kJ/mol

Relaxed crystal structures

### Mg6Ni16Ge7
Space group Fm-3m (No. 225), 116 atoms in the conventional cell
Cell: a = 11.476 Å
Mg ×24 at 0.0000 0.0000 0.2051; neighbours 8 Ni at 2.77–2.79 Å, 4 Ge at 2.91 Å, 4 Mg at 3.33 Å
Ni ×32 at 0.6687 0.3313 0.1687; neighbours 3 Ge at 2.34 Å, 6 Ni at 2.57–2.64 Å, 3 Mg at 2.77 Å
Ni ×32 at 0.8815 0.1185 0.3815; neighbours 4 Ge at 2.35–2.53 Å, 6 Ni at 2.57–2.72 Å, 3 Mg at 2.79 Å
Ge ×4 at 0.0000 0.0000 0.5000; neighbours 8 Ni at 2.35 Å
Ge ×24 at 0.7500 0.7500 0.5000; neighbours 8 Ni at 2.34–2.53 Å, 4 Mg at 2.91 Å
Volume 377.8 Å³ per formula unit, formation energy -1145 kJ/mol

### MgNiGe2O6
Space group C2/c (No. 15), 40 atoms in the conventional cell
Cell: a = 9.545 Å, b = 8.855 Å, c = 5.130 Å, β = 100.72 °
Mg ×4 at 0.5000 0.7669 0.2500; neighbours 6 O at 2.02–2.19 Å
Ni ×4 at 0.5000 0.4088 0.2500; neighbours 6 O at 2.03–2.11 Å
Ge ×8 at 0.3012 0.0945 0.2070; neighbours 4 O at 1.70–1.79 Å
O ×8 at 0.3619 0.9299 0.3994; neighbours 2 Ge at 1.79 Å, 1 Mg at 2.19 Å
O ×8 at 0.3823 0.7556 0.8812; neighbours 1 Ge at 1.70 Å, 1 Mg at 2.02 Å, 1 Ni at 2.03 Å
O ×8 at 0.1161 0.0903 0.1305; neighbours 1 Ge at 1.74 Å, 2 Ni at 2.06–2.11 Å, 1 Mg at 2.07 Å
Volume 106.5 Å³ per formula unit, formation energy -2051 kJ/mol

### MgNiGe2O6
Space group P2_1/c (No. 14), 40 atoms in the conventional cell
Cell: a = 9.635 Å, b = 8.861 Å, c = 5.315 Å, β = 103.63 °
Mg ×4 at 0.7432 0.5084 0.9458; neighbours 6 O at 2.00–2.23 Å
Ni ×4 at 0.7462 0.3415 0.4544; neighbours 6 O at 2.01–2.12 Å
Ge ×4 at 0.5571 0.6604 0.3348; neighbours 4 O at 1.70–1.80 Å
Ge ×4 at 0.9582 0.6559 0.7464; neighbours 4 O at 1.71–1.78 Å
O ×4 at 0.8852 0.7079 0.0123; neighbours 2 Ge at 1.76–1.78 Å, 1 Mg at 2.21 Å
O ×4 at 0.6132 0.6779 0.6798; neighbours 2 Ge at 1.79 Å, 1 Mg at 2.23 Å
O ×4 at 0.8756 0.0156 0.1946; neighbours 1 Ge at 1.71 Å, 1 Ni at 2.01 Å, 1 Mg at 2.06 Å
O ×4 at 0.6385 0.9895 0.7293; neighbours 1 Ge at 1.70 Å, 1 Mg at 2.00 Å, 1 Ni at 2.04 Å
O ×4 at 0.3715 0.6629 0.2631; neighbours 1 Ge at 1.74 Å, 1 Mg at 2.04 Å, 2 Ni at 2.08–2.12 Å
O ×4 at 0.1428 0.6606 0.8274; neighbours 1 Ge at 1.73 Å, 2 Ni at 2.04–2.12 Å, 1 Mg at 2.07 Å
Volume 110.3 Å³ per formula unit, formation energy -2040 kJ/mol

### Mg14Ge5O24
Space group Pbam (No. 55), 86 atoms in the conventional cell
Cell: a = 10.174 Å, b = 14.450 Å, c = 5.917 Å
Mg ×2 at 0.0000 0.0000 0.0000; neighbours 6 O at 1.99–2.11 Å
Mg ×2 at 0.5000 0.0000 0.0000; neighbours 6 O at 2.12 Å
Mg ×4 at 0.3219 0.8243 0.5000; neighbours 6 O at 2.02–2.21 Å
Mg ×4 at 0.3530 0.6738 0.0000; neighbours 6 O at 1.99–2.26 Å
Mg ×8 at 0.2485 0.0045 0.2577; neighbours 6 O at 2.01–2.12 Å
Mg ×8 at 0.0810 0.6684 0.2541; neighbours 6 O at 2.06–2.14 Å
Ge ×2 at 0.5000 0.0000 0.5000; neighbours 6 O at 1.89–1.91 Å
Ge ×4 at 0.9984 0.8743 0.5000; neighbours 4 O at 1.77 Å
Ge ×4 at 0.1748 0.8135 0.0000; neighbours 4 O at 1.71–1.76 Å
O ×4 at 0.1625 0.9161 0.5000; neighbours 1 Ge at 1.78 Å, 3 Mg at 2.10 Å
O ×4 at 0.1512 0.5781 0.5000; neighbours 1 Ge at 1.91 Å, 4 Mg at 2.06–2.08 Å
O ×4 at 0.4969 0.7481 0.5000; neighbours 1 Ge at 1.77 Å, 3 Mg at 2.07–2.09 Å
O ×4 at 0.1702 0.9321 0.0000; neighbours 1 Ge at 1.71 Å, 3 Mg at 1.99–2.01 Å
O ×4 at 0.1687 0.5861 0.0000; neighbours 6 Mg at 2.10–2.26 Å
O ×4 at 0.5219 0.7437 0.0000; neighbours 1 Ge at 1.76 Å, 3 Mg at 1.99–2.06 Å
O ×8 at 0.4224 0.9244 0.2760; neighbours 1 Ge at 1.89 Å, 4 Mg at 2.10–2.21 Å
O ×8 at 0.4190 0.5857 0.2520; neighbours 1 Ge at 1.77 Å, 3 Mg at 2.07–2.11 Å
O ×8 at 0.2487 0.7566 0.2281; neighbours 1 Ge at 1.75 Å, 3 Mg at 2.02–2.14 Å
Volume 434.9 Å³ per formula unit, formation energy -11636 kJ/mol